Relaxed crystal structures (calculated, ±5 kJ/mol per atom)

### CdCN2
Space group R3m (No. 160), 12 atoms in the conventional cell
Cell: a = 2.514 Å, c = 28.013 Å
Cd ×3; neighbours 6 Cd at 2.51 Å, 3 C at 2.62 Å
C ×3; neighbours 3 Cd at 2.62 Å
N ×3; neighbours 3 N at 1.62 Å
N ×3; neighbours 3 N at 1.62 Å
Volume 51.1 Å³ per formula unit, formation energy 1031 kJ/mol

### Cu6La6O17
Space group P312 (No. 149), 29 atoms in the conventional cell
Cell: a = 6.667 Å, c = 10.450 Å
La ×2; neighbours 7 O at 2.40–2.87 Å
La ×2; neighbours 8 O at 2.39–2.66 Å
La ×2; neighbours 8 O at 2.16–3.06 Å
Cu ×3; neighbours 4 O at 1.85–1.95 Å
Cu ×3; neighbours 4 O at 1.84–1.98 Å
O ×6; neighbours 1 Cu at 1.85 Å, 3 La at 2.39–2.53 Å
O ×1; neighbours 3 Cu at 1.98 Å, 2 La at 2.56 Å
O ×1; neighbours 3 Cu at 1.95 Å, 2 La at 2.66 Å
O ×1; neighbours 3 Cu at 1.90 Å, 2 La at 2.87 Å
O ×6; neighbours 1 Cu at 1.84 Å, 3 La at 2.44–2.63 Å
O ×1; neighbours 2 La at 2.16 Å
O ×1; neighbours 3 Cu at 1.87 Å, 2 La at 3.06 Å
Volume 402.2 Å³ per formula unit, formation energy -6229 kJ/mol

### TmCu4Ag
Space group F-43m (No. 216), 24 atoms in the conventional cell
Cell: a = 7.057 Å
Tm ×4; neighbours 12 Cu at 2.93 Å, 4 Ag at 3.06 Å
Cu ×16; neighbours 6 Cu at 2.48–2.51 Å, 3 Ag at 2.92 Å, 3 Tm at 2.93 Å
Ag ×4; neighbours 12 Cu at 2.92 Å, 4 Tm at 3.06 Å
Volume 87.9 Å³ per formula unit, formation energy -135 kJ/mol


Relaxed crystal structures (±0.05 eV per atom)

### LaSI
Space group Pbca (No. 61), 24 atoms in the conventional cell
Cell: a = 7.057 Å, b = 14.534 Å, c = 7.336 Å
La ×8 at 0.7569 0.5857 0.4712
S ×8 at 0.4990 0.9773 0.2425
I ×8 at 0.6831 0.6985 0.0894
Volume 94.1 Å³ per formula unit, formation energy -6.51 eV per formula unit

### BaZnSe2O6
Space group P2_1/c (No. 14), 40 atoms in the conventional cell
Cell: a = 4.980 Å, b = 14.921 Å, c = 9.885 Å, β = 113.32 °
Ba ×4 at 0.7462 0.2598 0.3644
Zn ×4 at 0.7083 0.5814 0.9845
Se ×4 at 0.8491 0.5310 0.7234
Se ×4 at 0.1755 0.3645 0.7022
O ×4 at 0.7209 0.6789 0.1129
O ×4 at 0.1525 0.5842 0.0328
O ×4 at 0.6525 0.6032 0.7803
O ×4 at 0.8213 0.3242 0.6258
O ×4 at 0.9400 0.9088 0.1114
O ×4 at 0.2197 0.5437 0.9140
Volume 168.6 Å³ per formula unit, formation energy -12.95 eV per formula unit

### MgCr2O4
Space group P-6m2 (No. 187), 7 atoms in the conventional cell
Cell: a = 2.949 Å, c = 9.899 Å
Mg ×1 at 0.0000 0.0000 0.5000
Cr ×2 at 0.3333 0.6667 0.7610
O ×2 at 0.0000 0.0000 0.8445
O ×2 at 0.6667 0.3333 0.6281
Volume 74.5 Å³ per formula unit, formation energy -16.11 eV per formula unit

### Cs4Mg3H10
Space group Cmce (No. 64), 68 atoms in the conventional cell
Cell: a = 6.152 Å, b = 14.523 Å, c = 13.547 Å
Cs ×8 at 0.0000 0.2450 0.8943
Cs ×8 at 0.0000 0.0466 0.6392
Mg ×8 at 0.0000 0.3822 0.6562
Mg ×4 at 0.0000 0.5000 0.5000
H ×16 at 0.7918 0.4047 0.5394
H ×8 at 0.0000 0.2533 0.6471
H ×8 at 0.0000 0.0245 0.8578
H ×8 at 0.7500 0.3918 0.7500
Volume 302.6 Å³ per formula unit, formation energy -5.89 eV per formula unit

### Mn2GeO4
Space group Imma (No. 74), 56 atoms in the conventional cell
Cell: a = 6.007 Å, b = 12.055 Å, c = 8.712 Å
Mn ×4 at 0.5000 0.0000 0.0000
Mn ×4 at 0.0000 0.7500 0.5310
Mn ×8 at 0.2500 0.1277 0.7500
Ge ×8 at 0.5000 0.1193 0.3836
O ×16 at 0.2582 0.8768 0.5041
O ×8 at 0.0000 0.9916 0.7536
O ×4 at 0.0000 0.7500 0.2848
O ×4 at 0.5000 0.7500 0.7198
Volume 78.9 Å³ per formula unit, formation energy -14.68 eV per formula unit

### V3Au
Space group Pm-3n (No. 223), 8 atoms in the conventional cell
Cell: a = 4.862 Å
V ×6 at 0.0000 0.7500 0.5000
Au ×2 at 0.0000 0.0000 0.0000
Volume 57.5 Å³ per formula unit, formation energy -0.48 eV per formula unit

### SrUSe2O8
Space group P-1 (No. 2), 24 atoms in the conventional cell
Cell: a = 5.296 Å, b = 7.109 Å, c = 10.841 Å, α = 96.64 °, β = 90.66 °, γ = 105.78 °
Sr ×2 at 0.2443 0.5482 0.6403
U ×2 at 0.9610 0.9487 0.1509
Se ×2 at 0.6508 0.3575 0.9172
Se ×2 at 0.2373 0.0827 0.3866
O ×2 at 0.3400 0.8742 0.0788
O ×2 at 0.8092 0.1342 0.2274
O ×2 at 0.8440 0.8276 0.9767
O ×2 at 0.7562 0.5287 0.5897
O ×2 at 0.9489 0.4292 0.8350
O ×2 at 0.4138 0.3263 0.8083
O ×2 at 0.1080 0.2815 0.4569
O ×2 at 0.9274 0.2653 0.7329
Volume 194.9 Å³ per formula unit, formation energy -19.22 eV per formula unit

### Tm5Ge3
Space group P6_3/mcm (No. 193), 16 atoms in the conventional cell
Cell: a = 8.306 Å, c = 6.232 Å
Tm ×4 at 0.6667 0.3333 0.5000
Tm ×6 at 0.7575 0.7575 0.2500
Ge ×6 at 0.3948 0.3948 0.2500
Volume 186.2 Å³ per formula unit, formation energy -7.19 eV per formula unit